Crystal structures (calculated, machine-learned potential, ±5 kJ/mol per atom)

### ScFeAl
Space group Amm2 (No. 38), 24 atoms in the conventional cell
Cell: a = 8.377 Å, b = 5.192 Å, c = 8.851 Å
Sc ×4 at 0.1982 0.5000 0.1666; neighbours 5 Fe at 2.89–3.08 Å, 7 Al at 3.00–3.08 Å, 4 Sc at 3.15–3.32 Å
Sc ×4 at 0.3244 0.5000 0.8298; neighbours 5 Al at 2.90–3.09 Å, 4 Sc at 2.94–3.16 Å, 7 Fe at 2.94–3.08 Å
Al ×4 at 0.2618 0.5000 0.5074; neighbours 4 Fe at 2.53–2.61 Å, 2 Al at 2.70 Å, 6 Sc at 2.90–3.08 Å
Al ×4 at 0.0000 0.7458 0.9108; neighbours 2 Fe at 2.51–2.62 Å, 4 Al at 2.55–2.70 Å, 6 Sc at 3.03–3.09 Å
Fe ×2 at 0.0000 0.5000 0.6665; neighbours 6 Al at 2.51–2.62 Å, 6 Sc at 3.08 Å
Fe ×4 at 0.5000 0.2658 0.0875; neighbours 4 Fe at 2.43–2.76 Å, 2 Al at 2.53 Å, 6 Sc at 2.89–2.97 Å
Fe ×2 at 0.5000 0.5000 0.3292; neighbours 4 Fe at 2.46–2.67 Å, 2 Al at 2.54 Å, 6 Sc at 2.91–2.98 Å
Volume 48.1 Å³ per formula unit, formation energy −115 kJ/mol

---

### YbAu2Zn
Space group Fm-3m (No. 225), 16 atoms in the conventional cell
Cell: a = 6.704 Å
Yb ×4 at 0.0000 0.0000 0.0000; neighbours 8 Au at 2.90 Å, 6 Zn at 3.35 Å
Zn ×4 at 0.0000 0.5000 0.0000; neighbours 8 Au at 2.90 Å, 6 Yb at 3.35 Å
Au ×8 at 0.2500 0.2500 0.7500; neighbours 4 Zn at 2.90 Å, 4 Yb at 2.90 Å, 6 Au at 3.35 Å
Volume 75.3 Å³ per formula unit, formation energy −188 kJ/mol
Same arrangement of atoms: TiCu2Ga, LiIr2Al, TiCo2Ga, MnPt2Ga

---

### Sc15C19
Space group P4/mnc (No. 128), 68 atoms in the conventional cell
Cell: a = 7.504 Å, c = 14.588 Å
Sc ×2 at 0.0000 0.0000 0.5000; neighbours 6 C at 2.37–2.39 Å, 12 Sc at 3.11–3.42 Å
Sc ×4 at 0.5000 0.5000 0.3331; neighbours 6 C at 2.38–2.49 Å, 12 Sc at 3.36–3.54 Å
Sc ×16 at 0.0983 0.7157 0.6462; neighbours 7 C at 2.14–2.62 Å, 10 Sc at 3.11–3.56 Å
Sc ×8 at 0.2046 0.4074 0.5000; neighbours 6 C at 2.31–2.44 Å, 12 Sc at 3.21–3.42 Å
C ×2 at 0.0000 0.0000 0.0000; neighbours 6 Sc at 2.32–2.43 Å
C ×4 at 0.0000 0.0000 0.6624; neighbours 6 Sc at 2.27–2.49 Å
C ×16 at 0.4059 0.8034 0.6667; neighbours 1 C at 1.33 Å, 5 Sc at 2.38–2.46 Å
C ×8 at 0.1503 0.3497 0.7500; neighbours 2 C at 1.33 Å, 4 Sc at 2.45–2.62 Å
C ×8 at 0.1035 0.6981 0.5000; neighbours 6 Sc at 2.14–2.44 Å
Volume 410.7 Å³ per formula unit, formation energy −1814 kJ/mol

---

### Na3AuH4S4O8
Space group P2_1/c (No. 14), 80 atoms in the conventional cell
Cell: a = 5.395 Å, b = 11.266 Å, c = 18.026 Å, β = 98.12 °
Na ×4 at 0.3500 0.8241 0.7164; neighbours 6 O at 2.35–2.57 Å, 1 S at 3.39 Å
Na ×4 at 0.6836 0.5881 0.8748; neighbours 6 O at 2.32–2.46 Å
Na ×4 at 0.2418 0.3958 0.9125; neighbours 7 O at 2.32–2.94 Å
H ×4 at 0.4779 0.8072 0.8718; neighbours 1 O at 0.97 Å
H ×4 at 0.7234 0.8299 0.8410; neighbours 1 O at 0.97 Å
H ×4 at 0.1832 0.2051 0.8027; neighbours 1 O at 0.97 Å
H ×4 at 0.3757 0.1724 0.8711; neighbours 1 O at 0.97 Å
Au ×4 at 0.1495 0.5657 0.5722; neighbours 2 S at 2.28 Å
S ×4 at 0.9626 0.4618 0.6580; neighbours 1 S at 2.06 Å, 1 Au at 2.28 Å, 1 Na at 3.39 Å
S ×4 at 0.3586 0.6716 0.4931; neighbours 1 S at 2.05 Å, 1 Au at 2.28 Å
S ×4 at 0.1218 0.5343 0.7585; neighbours 3 O at 1.46 Å, 1 S at 2.06 Å
S ×4 at 0.2206 0.8406 0.5003; neighbours 3 O at 1.46 Å, 1 S at 2.05 Å
O ×4 at 0.9685 0.4817 0.8114; neighbours 1 S at 1.47 Å, 3 Na at 2.37–2.47 Å
O ×4 at 0.0937 0.6632 0.7542; neighbours 1 S at 1.46 Å, 1 Na at 2.43 Å
O ×4 at 0.3832 0.4989 0.7771; neighbours 1 S at 1.46 Å, 3 Na at 2.43–2.90 Å
O ×4 at 0.9482 0.8420 0.4822; neighbours 1 S at 1.46 Å, 2 Na at 2.36 Å
O ×4 at 0.3434 0.9071 0.4463; neighbours 1 S at 1.46 Å, 2 Na at 2.35–2.39 Å
O ×4 at 0.2974 0.8832 0.5771; neighbours 1 S at 1.47 Å, 4 Na at 2.46–2.94 Å
O ×4 at 0.5761 0.7791 0.8344; neighbours 2 H at 0.97 Å, 2 Na at 2.32–2.35 Å
O ×4 at 0.3216 0.2370 0.8375; neighbours 2 H at 0.97 Å, 2 Na at 2.32–2.35 Å
Volume 271.1 Å³ per formula unit, formation energy −2642 kJ/mol

---

### LaNiGe3
Space group I4mm (No. 107), 10 atoms in the conventional cell
Cell: a = 4.374 Å, c = 9.692 Å
La ×2 at 0.5000 0.5000 0.0730; neighbours 13 Ge at 3.19–4.06 Å, 5 Ni at 3.30–3.46 Å, 4 La at 4.37 Å
Ni ×2 at 0.0000 0.0000 0.2331; neighbours 5 Ge at 2.34–2.38 Å, 5 La at 3.30–3.46 Å
Ge ×4 at 0.0000 0.5000 0.3304; neighbours 2 Ni at 2.38 Å, 2 Ge at 2.69 Å, 4 La at 3.21–3.32 Å
Ge ×2 at 0.5000 0.5000 0.4914; neighbours 1 Ni at 2.34 Å, 4 Ge at 2.69 Å, 5 La at 3.19–4.06 Å
Volume 92.7 Å³ per formula unit, formation energy −316 kJ/mol
Same arrangement of atoms: BaPtSi3, BaPdGe3

---

### Ni2AuSn4
Space group R-3m (No. 166), 21 atoms in the conventional cell
Cell: a = 4.203 Å, c = 26.435 Å
Ni ×6 at 0.6667 0.3333 0.7340; neighbours 7 Sn at 2.58–2.70 Å, 1 Au at 2.63 Å
Sn ×6 at 0.3333 0.6667 0.9662; neighbours 4 Ni at 2.58–2.67 Å, 6 Sn at 3.01–3.18 Å
Sn ×6 at 0.3333 0.6667 0.7784; neighbours 3 Ni at 2.70 Å, 3 Au at 2.83 Å, 3 Sn at 3.18 Å
Au ×3 at 0.6667 0.3333 0.8333; neighbours 2 Ni at 2.63 Å, 6 Sn at 2.83 Å
Volume 134.8 Å³ per formula unit, formation energy −168 kJ/mol

---

### CaAl2H4Si2O10
Space group Pnma (No. 62), 76 atoms in the conventional cell
Cell: a = 13.058 Å, b = 5.838 Å, c = 8.745 Å
Ca ×4 at 0.7511 0.7500 0.0807; neighbours 8 O at 2.37–2.99 Å
Al ×4 at 0.5000 0.0000 0.0000; neighbours 6 O at 1.86–1.94 Å
Al ×4 at 0.0000 0.0000 0.0000; neighbours 6 O at 1.87–1.97 Å
Si ×4 at 0.6315 0.7500 0.7304; neighbours 4 O at 1.61–1.65 Å
Si ×4 at 0.8654 0.7500 0.7282; neighbours 4 O at 1.61–1.65 Å
H ×4 at 0.6745 0.7500 0.3840; neighbours 1 O at 0.99 Å
H ×4 at 0.7879 0.7500 0.4482; neighbours 1 O at 0.96 Å
H ×4 at 0.5314 0.7500 0.2820; neighbours 1 O at 0.98 Å
H ×4 at 0.9028 0.7500 0.3139; neighbours 1 O at 0.96 Å
O ×4 at 0.7486 0.7500 0.8001; neighbours 2 Si at 1.65 Å, 1 Ca at 2.45 Å
O ×8 at 0.6209 0.0265 0.1215; neighbours 1 Si at 1.61 Å, 1 Al at 1.91 Å, 1 Ca at 2.37 Å
O ×8 at 0.8843 0.0214 0.1294; neighbours 1 Si at 1.61 Å, 1 Al at 1.89 Å, 1 Ca at 2.39 Å
O ×4 at 0.5625 0.7500 0.8871; neighbours 1 Si at 1.64 Å, 2 Al at 1.94 Å, 1 Ca at 2.99 Å
O ×4 at 0.9344 0.7500 0.8850; neighbours 1 Si at 1.64 Å, 2 Al at 1.97 Å, 1 Ca at 2.94 Å
O ×4 at 0.5512 0.7500 0.3898; neighbours 1 H at 0.98 Å, 2 Al at 1.87 Å
O ×4 at 0.9607 0.7500 0.3813; neighbours 1 H at 0.96 Å, 2 Al at 1.86 Å
O ×4 at 0.7480 0.7500 0.3558; neighbours 2 H at 0.96–0.99 Å, 1 Ca at 2.41 Å
Volume 166.7 Å³ per formula unit, formation energy −4951 kJ/mol

---

### Cu2NdO4
Space group C2/c (No. 15), 28 atoms in the conventional cell
Cell: a = 7.954 Å, b = 9.662 Å, c = 5.705 Å, β = 133.39 °
Nd ×4 at 0.0000 0.3757 0.2500; neighbours 8 O at 2.41–2.45 Å
Cu ×4 at 0.2500 0.7500 0.5000; neighbours 4 O at 1.84 Å
Cu ×4 at 0.5000 0.5000 0.5000; neighbours 4 O at 1.94 Å
O ×8 at 0.3482 0.3215 0.8121; neighbours 2 Cu at 1.84–1.95 Å, 2 Nd at 2.41–2.45 Å
O ×8 at 0.2176 0.5758 0.5997; neighbours 2 Cu at 1.85–1.94 Å, 2 Nd at 2.44 Å
Volume 79.6 Å³ per formula unit, formation energy −1277 kJ/mol